Relaxed crystal structure (computed, from a machine-learned potential, ±0.7 kcal/mol per atom)

RbF3
Space group P2_12_12_1 (No. 19), 16 atoms in the conventional cell
Cell: a = 4.411 Å, b = 6.940 Å, c = 9.324 Å
Rb ×4 at 0.8723 0.9767 0.6321; neighbours 12 F at 2.76–3.40 Å
F ×4 at 0.9048 0.7858 0.3395; neighbours 4 Rb at 2.76–3.04 Å
F ×4 at 0.9572 0.3802 0.5795; neighbours 4 Rb at 2.87–3.40 Å
F ×4 at 0.1896 0.9543 0.3748; neighbours 4 Rb at 2.78–3.39 Å
Volume 71.4 Å³ per formula unit, formation energy -132 kcal/mol